Crystal structures (calculated, ±1.2 kcal/mol per atom)

Mg14MoSn
Space group P-6m2 (No. 187), 16 atoms in the conventional cell
Cell: a = 6.264 Å, c = 10.051 Å
Mg ×3 at 0.0005 0.5002 0.0000; neighbours 10 Mg at 3.09–3.18 Å, 2 Sn at 3.13 Å
Mg ×3 at 0.9992 0.4996 0.5000; neighbours 10 Mg at 3.05–3.14 Å, 2 Mo at 3.13 Å
Mg ×6 at 0.1606 0.8394 0.2586; neighbours 1 Mo at 2.99 Å, 10 Mg at 3.02–3.25 Å, 1 Sn at 3.13 Å
Mg ×2 at 0.6667 0.3333 0.2486; neighbours 12 Mg at 3.09–3.13 Å
Sn ×1 at 0.0000 0.0000 0.0000; neighbours 12 Mg at 3.13 Å
Mo ×1 at 0.0000 0.0000 0.5000; neighbours 12 Mg at 2.99–3.13 Å
Volume 341.6 Å³ per formula unit, formation energy 25 kcal/mol

SrMg6Mo
Space group P-6m2 (No. 187), 8 atoms in the conventional cell
Cell: a = 6.387 Å, c = 5.116 Å
Sr ×1 at 0.6667 0.3333 0.0000; neighbours 12 Mg at 3.20 Å
Mg ×3 at 0.1521 0.3041 0.0000; neighbours 8 Mg at 2.91–3.47 Å, 2 Mo at 3.06 Å, 2 Sr at 3.20 Å
Mg ×3 at 0.4923 0.9846 0.5000; neighbours 8 Mg at 3.05–3.34 Å, 2 Mo at 3.19 Å, 2 Sr at 3.20 Å
Mo ×1 at 0.0000 0.0000 0.5000; neighbours 12 Mg at 3.06–3.19 Å
Volume 180.7 Å³ per formula unit, formation energy 55 kcal/mol

Mg14TiMo
Space group Amm2 (No. 38), 32 atoms in the conventional cell
Cell: a = 10.058 Å, b = 6.084 Å, c = 11.030 Å
Mg ×2 at 0.0000 0.5000 0.6659; neighbours 12 Mg at 3.04–3.19 Å
Mg ×2 at 0.0000 0.0000 0.6681; neighbours 12 Mg at 3.04–3.18 Å
Mg ×4 at 0.5000 0.7524 0.4210; neighbours 8 Mg at 2.99–3.09 Å, 2 Ti at 3.14–3.16 Å, 2 Mo at 3.14–3.16 Å
Mg ×4 at 0.0000 0.7488 0.4184; neighbours 12 Mg at 3.03–3.22 Å
Mg ×8 at 0.2634 0.7539 0.5848; neighbours 1 Mo at 2.97 Å, 10 Mg at 2.99–3.26 Å, 1 Ti at 2.99 Å
Mg ×4 at 0.2523 0.0000 0.3260; neighbours 1 Ti at 3.02 Å, 11 Mg at 3.04–3.23 Å
Mg ×4 at 0.2623 0.5000 0.3246; neighbours 1 Mo at 2.92 Å, 11 Mg at 3.03–3.26 Å
Ti ×2 at 0.5000 0.5000 0.6717; neighbours 10 Mg at 2.99–3.16 Å, 2 Mo at 3.04 Å
Mo ×2 at 0.5000 0.0000 0.6727; neighbours 10 Mg at 2.92–3.16 Å, 2 Ti at 3.04 Å
Volume 337.5 Å³ per formula unit, formation energy 49 kcal/mol

* * *

Crystal structures (±0.05 eV/atom)

### Mg14TiMo
Space group P-6m2 (No. 187), 16 atoms in the conventional cell
Cell: a = 6.267 Å, c = 9.909 Å
Mg ×3 at 0.6731 0.8365 0.0000; neighbours 10 Mg at 3.04–3.19 Å, 2 Ti at 3.13 Å
Mg ×3 at 0.6657 0.8329 0.5000; neighbours 10 Mg at 3.05–3.14 Å, 2 Mo at 3.13 Å
Mg ×6 at 0.8253 0.1747 0.2561; neighbours 1 Mo at 2.97 Å, 10 Mg at 2.98–3.28 Å, 1 Ti at 3.07 Å
Mg ×2 at 0.3333 0.6667 0.2439; neighbours 12 Mg at 3.04–3.14 Å
Ti ×1 at 0.6667 0.3333 0.0000; neighbours 12 Mg at 3.07–3.13 Å
Mo ×1 at 0.6667 0.3333 0.5000; neighbours 12 Mg at 2.97–3.13 Å
Volume 337.0 Å³ per formula unit, formation energy 0.162 eV/atom
Same arrangement of atoms: Mg14CuZn, Mg14ZrNi, SrMg14Al, Mg14MnSn

### Mg6TiMo
Space group Amm2 (No. 38), 16 atoms in the conventional cell
Cell: a = 4.949 Å, b = 5.810 Å, c = 10.993 Å
Mg ×4 at 0.5000 0.2495 0.4241; neighbours 8 Mg at 2.90–3.11 Å, 2 Ti at 3.08–3.13 Å, 2 Mo at 3.11 Å
Mg ×4 at 0.0000 0.7435 0.0854; neighbours 8 Mg at 2.83–3.32 Å, 2 Mo at 3.01 Å, 2 Ti at 3.04 Å
Mg ×2 at 0.0000 0.0000 0.3201; neighbours 10 Mg at 2.91–3.24 Å, 2 Ti at 2.96 Å
Mg ×2 at 0.0000 0.5000 0.3156; neighbours 10 Mg at 2.90–3.32 Å, 2 Mo at 2.92 Å
Ti ×2 at 0.5000 0.0000 0.1715; neighbours 2 Mo at 2.90 Å, 10 Mg at 2.96–3.13 Å
Mo ×2 at 0.5000 0.5000 0.1742; neighbours 2 Ti at 2.90 Å, 10 Mg at 2.92–3.11 Å
Volume 158.0 Å³ per formula unit, formation energy 0.275 eV/atom

### Mg6TiMo
Space group Amm2 (No. 38), 16 atoms in the conventional cell
Cell: a = 4.804 Å, b = 5.982 Å, c = 11.037 Å
Mg ×4 at 0.5000 0.2596 0.0753; neighbours 8 Mg at 2.88–3.20 Å, 2 Ti at 2.90–3.38 Å, 2 Mo at 3.10 Å
Mg ×2 at 0.5000 0.0000 0.3284; neighbours 10 Mg at 2.95–3.20 Å, 2 Ti at 3.00 Å
Mg ×4 at 0.0000 0.7428 0.4244; neighbours 8 Mg at 2.90–3.17 Å, 2 Mo at 2.91–3.37 Å, 2 Ti at 3.11 Å
Mg ×2 at 0.0000 0.0000 0.1731; neighbours 10 Mg at 2.95–3.17 Å, 2 Mo at 3.00 Å
Ti ×2 at 0.5000 0.5000 0.3030; neighbours 2 Mo at 2.68 Å, 10 Mg at 2.90–3.38 Å
Mo ×2 at 0.0000 0.5000 0.1959; neighbours 2 Ti at 2.68 Å, 10 Mg at 2.91–3.37 Å
Volume 158.6 Å³ per formula unit, formation energy 0.206 eV/atom

### Mg14VMo
Space group P-6m2 (No. 187), 16 atoms in the conventional cell
Cell: a = 6.234 Å, c = 9.942 Å
Mg ×3 at 0.0035 0.5017 0.0000; neighbours 10 Mg at 3.07–3.15 Å, 2 V at 3.12 Å
Mg ×3 at 0.0009 0.5004 0.5000; neighbours 10 Mg at 3.05–3.13 Å, 2 Mo at 3.12 Å
Mg ×6 at 0.1582 0.8418 0.2552; neighbours 10 Mg at 2.96–3.28 Å, 1 Mo at 2.97 Å, 1 V at 3.06 Å
Mg ×2 at 0.6667 0.3333 0.2483; neighbours 12 Mg at 3.07–3.12 Å
V ×1 at 0.0000 0.0000 0.0000; neighbours 12 Mg at 3.06–3.12 Å
Mo ×1 at 0.0000 0.0000 0.5000; neighbours 12 Mg at 2.97–3.12 Å
Volume 334.7 Å³ per formula unit, formation energy 0.190 eV/atom
Same arrangement of atoms: Mg14YHf, NaCaMg14, Mg14CoBi, Mg14CdSn